## Relaxed crystal structures (calculated, machine-learned potential, ±1.2 kcal/mol per atom)

Ag2PbI4
Space group I4/mmm (No. 139), 14 atoms in the conventional cell
Cell: a = 6.217 Å, c = 12.028 Å
Ag ×4 at 0.0000 0.5000 0.7500; neighbours 6 I at 3.01–3.11 Å
Pb ×2 at 0.5000 0.5000 0.0000; neighbours 6 I at 3.11–3.16 Å
I ×4 at 0.5000 0.0000 0.0000; neighbours 2 Ag at 3.01 Å, 2 Pb at 3.11 Å
I ×4 at 0.5000 0.5000 0.7370; neighbours 4 Ag at 3.11 Å, 1 Pb at 3.16 Å
Volume 232.5 Å³ per formula unit, formation energy −64 kcal/mol
Same arrangement of atoms: Li2MnBr4

Sc3Nb3Ru10B4
Space group Amm2 (No. 38), 40 atoms in the conventional cell
Cell: a = 3.048 Å, b = 13.241 Å, c = 13.277 Å
Sc ×2 at 0.0000 0.5000 0.6751; neighbours 3 B at 2.72–2.84 Å, 10 Ru at 2.83–2.95 Å, 2 Sc at 3.05 Å, 2 Nb at 3.42 Å
Sc ×4 at 0.0000 0.3252 0.0001; neighbours 3 B at 2.69–2.82 Å, 10 Ru at 2.77–3.02 Å, 2 Sc at 3.05 Å, 2 Nb at 3.46 Å
Nb ×4 at 0.0000 0.7477 0.7493; neighbours 8 Ru at 2.61–2.65 Å, 3 Nb at 3.05–3.49 Å, 3 Sc at 3.42–3.47 Å
Nb ×2 at 0.0000 0.5000 0.3247; neighbours 3 B at 2.71–2.83 Å, 10 Ru at 2.73–2.89 Å, 4 Nb at 3.05–3.49 Å
B ×2 at 0.0000 0.5000 0.1208; neighbours 6 Ru at 2.19 Å, 1 Nb at 2.71 Å, 2 Sc at 2.82 Å
B ×2 at 0.0000 0.5000 0.8801; neighbours 6 Ru at 2.20–2.22 Å, 3 Sc at 2.72–2.81 Å
B ×4 at 0.0000 0.1222 0.9995; neighbours 6 Ru at 2.19–2.22 Å, 2 Sc at 2.69–2.84 Å, 1 Nb at 2.83 Å
Ru ×2 at 0.5000 0.5000 0.0020; neighbours 4 B at 2.19–2.22 Å, 6 Ru at 2.75–3.05 Å, 4 Sc at 2.77 Å
Ru ×2 at 0.5000 0.5000 0.4953; neighbours 4 B at 2.22 Å, 6 Ru at 2.68–3.05 Å, 2 Nb at 2.73 Å, 2 Sc at 2.83 Å
Ru ×4 at 0.5000 0.3967 0.1826; neighbours 2 B at 2.21 Å, 4 Nb at 2.65–2.78 Å, 6 Ru at 2.73–3.09 Å, 2 Sc at 3.02 Å
Ru ×4 at 0.5000 0.6060 0.8239; neighbours 2 B at 2.20 Å, 2 Nb at 2.61 Å, 6 Ru at 2.75–3.06 Å, 4 Sc at 2.86–2.94 Å
Ru ×4 at 0.5000 0.1731 0.8911; neighbours 2 B at 2.20 Å, 4 Nb at 2.64–2.89 Å, 6 Ru at 2.68–3.06 Å, 2 Sc at 2.91 Å
Ru ×4 at 0.5000 0.8230 0.1044; neighbours 2 B at 2.19 Å, 2 Nb at 2.63 Å, 6 Ru at 2.75–3.09 Å, 4 Sc at 2.85–2.95 Å
Volume 268.0 Å³ per formula unit, formation energy −252 kcal/mol

Al2SiO4F2
Space group Pnma (No. 62), 36 atoms in the conventional cell
Cell: a = 8.760 Å, b = 8.360 Å, c = 4.631 Å
Al ×8 at 0.3690 0.4173 0.0966; neighbours 2 F at 1.78 Å, 4 O at 1.88 Å
Si ×4 at 0.5595 0.2500 0.6023; neighbours 4 O at 1.63 Å
O ×4 at 0.2560 0.7500 0.4575; neighbours 1 Si at 1.64 Å, 2 Al at 1.89 Å
O ×8 at 0.5105 0.0920 0.7889; neighbours 1 Si at 1.64 Å, 2 Al at 1.88 Å
O ×4 at 0.9681 0.2500 0.2047; neighbours 1 Si at 1.63 Å, 2 Al at 1.89 Å
F ×8 at 0.7477 0.4431 0.0975; neighbours 2 Al at 1.78 Å
Volume 84.8 Å³ per formula unit, formation energy −740 kcal/mol